# Relaxed crystal structures (calculated, ±5 kJ/mol per atom)

EuPdGe
Space group P2_1/c (No. 14), 12 atoms in the conventional cell
Cell: a = 6.110 Å, b = 6.030 Å, c = 7.939 Å, β = 117.06 °
Eu ×4 at 0.2955 0.6352 0.6165; neighbours 6 Pd at 3.00–3.54 Å, 6 Ge at 3.18–3.53 Å, 6 Eu at 3.61–4.20 Å
Ge ×4 at 0.7299 0.6356 0.0493; neighbours 3 Pd at 2.45–2.51 Å, 6 Eu at 3.18–3.53 Å
Pd ×4 at 0.8915 0.8985 0.3133; neighbours 3 Ge at 2.45–2.51 Å, 1 Pd at 2.91 Å, 6 Eu at 3.00–3.54 Å
Volume 65.1 Å³ per formula unit, formation energy -238 kJ/mol

EuPdGe3
Space group I4mm (No. 107), 10 atoms in the conventional cell
Cell: a = 4.412 Å, c = 10.148 Å
Eu ×2 at 0.0000 0.0000 0.0019; neighbours 12 Ge at 3.26–3.41 Å, 5 Pd at 3.45–3.59 Å, 4 Eu at 4.41 Å
Ge ×4 at 0.5000 0.0000 0.2584; neighbours 2 Pd at 2.48 Å, 2 Ge at 2.67 Å, 4 Eu at 3.31–3.41 Å
Ge ×2 at 0.0000 0.0000 0.4071; neighbours 1 Pd at 2.44 Å, 4 Ge at 2.67 Å, 4 Eu at 3.26 Å
Pd ×2 at 0.5000 0.5000 0.1478; neighbours 5 Ge at 2.44–2.48 Å, 5 Eu at 3.45–3.59 Å
Volume 98.8 Å³ per formula unit, formation energy -300 kJ/mol

EuRh2Ge2
Space group I4/mmm (No. 139), 10 atoms in the conventional cell
Cell: a = 4.151 Å, c = 10.504 Å
Eu ×2 at 0.0000 0.0000 0.0000; neighbours 10 Ge at 3.23–3.90 Å, 8 Rh at 3.35 Å, 4 Eu at 4.15 Å
Ge ×4 at 0.5000 0.5000 0.8715; neighbours 4 Rh at 2.44 Å, 1 Ge at 2.70 Å, 5 Eu at 3.23–3.90 Å
Rh ×4 at 0.5000 0.0000 0.7500; neighbours 4 Ge at 2.44 Å, 4 Rh at 2.94 Å, 4 Eu at 3.35 Å
Volume 90.5 Å³ per formula unit, formation energy -413 kJ/mol

EuRu2Ge2
Space group I4/mmm (No. 139), 10 atoms in the conventional cell
Cell: a = 4.266 Å, c = 10.076 Å
Eu ×2 at 0.0000 0.0000 0.0000; neighbours 8 Ru at 3.30 Å, 10 Ge at 3.31–3.67 Å, 4 Eu at 4.27 Å
Ge ×4 at 0.0000 0.0000 0.6354; neighbours 4 Ru at 2.43 Å, 1 Ge at 2.73 Å, 5 Eu at 3.31–3.67 Å
Ru ×4 at 0.0000 0.5000 0.7500; neighbours 4 Ge at 2.43 Å, 4 Ru at 3.02 Å, 4 Eu at 3.30 Å
Volume 91.7 Å³ per formula unit, formation energy -264 kJ/mol